Relaxed crystal structures (computed, from a machine-learned potential, ±1.2 kcal/mol per atom)

MgMo2P2O10
Space group P-1 (No. 2), 15 atoms in the conventional cell
Cell: a = 5.111 Å, b = 5.523 Å, c = 7.220 Å, α = 111.51 °, β = 109.58 °, γ = 91.30 °
Mg ×1 at 0.0000 0.0000 0.0000; neighbours 6 O at 2.04–2.11 Å
Mo ×1 at 0.0000 0.5000 0.5000; neighbours 6 O at 1.85–2.03 Å
Mo ×1 at 0.0000 0.5000 0.0000; neighbours 6 O at 2.04–2.09 Å
P ×2 at 0.6323 0.8722 0.2644; neighbours 4 O at 1.51–1.55 Å
O ×2 at 0.9472 0.6241 0.7577; neighbours 2 Mo at 1.85–2.04 Å, 1 Mg at 2.11 Å
O ×2 at 0.6905 0.6835 0.3770; neighbours 1 P at 1.52 Å, 1 Mo at 2.03 Å
O ×2 at 0.2375 0.2053 0.9113; neighbours 1 P at 1.55 Å, 1 Mg at 2.04 Å, 1 Mo at 2.09 Å
O ×2 at 0.3101 0.8371 0.1550; neighbours 1 P at 1.54 Å, 1 Mg at 2.05 Å, 1 Mo at 2.09 Å
O ×2 at 0.2619 0.8390 0.5906; neighbours 1 P at 1.51 Å, 1 Mo at 2.03 Å
Volume 176.2 Å³ per formula unit, formation energy -810 kcal/mol

Cs2H3PSeO8
Space group P2_1/c (No. 14), 60 atoms in the conventional cell
Cell: a = 12.109 Å, b = 7.864 Å, c = 10.016 Å, β = 90.81 °
Cs ×4 at 0.5590 0.1602 0.3286; neighbours 10 O at 3.02–3.59 Å
Cs ×4 at 0.0558 0.1569 0.8216; neighbours 10 O at 3.03–3.72 Å
P ×4 at 0.3270 0.1699 0.0651; neighbours 4 O at 1.47–1.57 Å
H ×4 at 0.2020 0.3727 0.0727; neighbours 1 O at 1.02 Å
H ×4 at 0.7332 0.9892 0.7686; neighbours 1 O at 1.01 Å
H ×4 at 0.3111 0.9511 0.9299; neighbours 1 O at 1.01 Å
Se ×4 at 0.8209 0.1604 0.5625; neighbours 4 O at 1.62–1.65 Å
O ×4 at 0.4155 0.2978 0.0763; neighbours 1 P at 1.47 Å, 3 Cs at 3.02–3.23 Å
O ×4 at 0.3342 0.0281 0.1741; neighbours 1 H at 1.01 Å, 1 P at 1.56 Å, 2 Cs at 3.17–3.28 Å
O ×4 at 0.3327 0.0748 0.9278; neighbours 1 H at 1.01 Å, 1 P at 1.57 Å, 3 Cs at 3.44–3.59 Å
O ×4 at 0.2078 0.2440 0.0762; neighbours 1 H at 1.02 Å, 1 P at 1.56 Å, 2 Cs at 3.19 Å
O ×4 at 0.9213 0.2969 0.5721; neighbours 1 Se at 1.62 Å, 3 Cs at 3.03–3.16 Å
O ×4 at 0.7009 0.2541 0.5807; neighbours 1 Se at 1.64 Å, 2 Cs at 3.11 Å
O ×4 at 0.8355 0.0159 0.6806; neighbours 1 Se at 1.65 Å, 2 Cs at 3.12–3.20 Å
O ×4 at 0.8213 0.0641 0.4166; neighbours 1 Se at 1.65 Å, 3 Cs at 3.32–3.72 Å
Volume 238.4 Å³ per formula unit, formation energy -594 kcal/mol

PrAuPb
Space group P6_3mc (No. 186), 6 atoms in the conventional cell
Cell: a = 4.759 Å, c = 7.617 Å
Pr ×2 at 0.0000 0.0000 0.0122; neighbours 6 Au at 3.09–3.65 Å, 6 Pb at 3.22–3.47 Å, 8 Pr at 3.81–4.76 Å
Pb ×2 at 0.6667 0.3333 0.2913; neighbours 4 Au at 2.84–3.09 Å, 6 Pr at 3.22–3.47 Å
Au ×2 at 0.6667 0.3333 0.6965; neighbours 4 Pb at 2.84–3.09 Å, 6 Pr at 3.09–3.65 Å
Volume 74.7 Å³ per formula unit, formation energy -55 kcal/mol
Same arrangement of atoms: EuHgSn, ErCuPb, DyZnTl, DyAgPb